# Relaxed crystal structure (computed, ±1.2 kcal/mol per atom)

YbDyPt2
Space group Fm-3m (No. 225), 16 atoms in the conventional cell
Cell: a = 6.866 Å
Yb ×4 at 0.0000 0.5000 0.5000
Dy ×4 at 0.0000 0.5000 0.0000
Pt ×8 at 0.2500 0.7500 0.7500
Volume 80.9 Å³ per formula unit, formation energy -98 kcal/mol
Same arrangement of atoms: YbAu2Pb, CaMg2Sm, SrCeHg2, YErTl2